## Crystal structures (computed, ±5 kJ/mol per atom)

### C3NClO
Space group P1 (No. 1), 24 atoms in the conventional cell
Cell: a = 6.382 Å, b = 7.517 Å, c = 11.652 Å, α = 81.92 °, β = 76.78 °, γ = 88.18 °
C ×1; neighbours 1 O at 1.13 Å
C ×1; neighbours 1 O at 1.13 Å
C ×1; neighbours 1 O at 1.13 Å
C ×1; neighbours 1 O at 1.13 Å
C ×1; neighbours 1 N at 1.19 Å
C ×1; neighbours 1 N at 1.35 Å, 1 Cl at 1.70 Å
C ×1; neighbours 1 N at 1.35 Å, 1 Cl at 1.70 Å
C ×1; neighbours 1 N at 1.19 Å
C ×1; neighbours 1 N at 1.19 Å
C ×1; neighbours 1 N at 1.35 Å, 1 Cl at 1.70 Å
C ×1; neighbours 1 N at 1.35 Å, 1 Cl at 1.70 Å
C ×1; neighbours 1 N at 1.19 Å
N ×1; neighbours 2 C at 1.19–1.35 Å
N ×1; neighbours 2 C at 1.19–1.35 Å
N ×1; neighbours 2 C at 1.19–1.35 Å
N ×1; neighbours 2 C at 1.19–1.35 Å
Cl ×1; neighbours 1 C at 1.70 Å
Cl ×1; neighbours 1 C at 1.70 Å
Cl ×1; neighbours 1 C at 1.70 Å
Cl ×1; neighbours 1 C at 1.70 Å
O ×1; neighbours 1 C at 1.13 Å
O ×1; neighbours 1 C at 1.13 Å
O ×1; neighbours 1 C at 1.13 Å
O ×1; neighbours 1 C at 1.13 Å
Volume 134.7 Å³ per formula unit, formation energy 372 kJ/mol

### K2NaZn2H5C4O14
Space group Pc (No. 7), 56 atoms in the conventional cell
Cell: a = 5.136 Å, b = 10.850 Å, c = 11.471 Å, β = 113.52 °
K ×2; neighbours 10 O at 2.70–3.45 Å
K ×2; neighbours 10 O at 2.68–3.47 Å
Na ×2; neighbours 7 O at 2.27–2.99 Å
Zn ×2; neighbours 5 O at 1.99–2.12 Å
Zn ×2; neighbours 5 O at 2.01–2.20 Å
H ×2; neighbours 1 O at 1.05 Å
H ×2; neighbours 1 O at 1.00 Å
H ×2; neighbours 1 O at 0.98 Å
H ×2; neighbours 1 O at 0.99 Å
H ×2; neighbours 1 O at 1.00 Å
C ×2; neighbours 3 O at 1.26–1.30 Å
C ×2; neighbours 3 O at 1.28 Å
C ×2; neighbours 3 O at 1.26–1.32 Å
C ×2; neighbours 3 O at 1.27–1.30 Å
O ×2; neighbours 1 C at 1.30 Å, 1 Zn at 1.99 Å, 1 Na at 2.29 Å, 1 K at 2.93 Å
O ×2; neighbours 1 C at 1.26 Å, 1 Na at 2.33 Å, 1 K at 2.68 Å
O ×2; neighbours 1 C at 1.28 Å, 2 K at 2.80–3.12 Å
O ×2; neighbours 1 C at 1.28 Å, 1 Zn at 2.01 Å, 2 K at 2.77–3.00 Å
O ×2; neighbours 1 C at 1.30 Å, 1 Zn at 2.12 Å, 1 K at 2.90 Å
O ×2; neighbours 1 C at 1.26 Å, 1 Zn at 2.04 Å, 1 Na at 2.81 Å, 1 K at 2.86 Å
O ×2; neighbours 2 H at 0.99 Å, 1 Zn at 2.07 Å, 2 K at 2.87–3.45 Å
O ×2; neighbours 2 H at 0.98 Å, 1 Zn at 2.08 Å, 2 K at 2.87–3.47 Å
O ×2; neighbours 1 C at 1.29 Å, 1 Zn at 2.02 Å, 1 Na at 2.47 Å, 1 K at 2.84 Å
O ×2; neighbours 1 C at 1.29 Å, 1 Zn at 2.20 Å, 1 K at 2.78 Å, 1 Na at 2.99 Å
O ×2; neighbours 1 C at 1.26 Å, 1 Zn at 2.03 Å, 2 K at 2.80–2.99 Å
O ×2; neighbours 1 H at 1.05 Å, 1 C at 1.32 Å, 2 K at 2.86–3.18 Å
O ×2; neighbours 1 C at 1.27 Å, 1 Na at 2.35 Å, 1 K at 2.70 Å
O ×2; neighbours 1 C at 1.29 Å, 1 Zn at 2.01 Å, 1 Na at 2.27 Å, 1 K at 2.92 Å
Volume 293.1 Å³ per formula unit, formation energy −4471 kJ/mol

### Co11C2N10
Space group P1 (No. 1), 46 atoms in the conventional cell
Cell: a = 2.823 Å, b = 11.946 Å, c = 12.888 Å, α = 92.62 °, β = 90.78 °, γ = 91.07 °
Co ×1; neighbours 6 N at 2.11–2.24 Å
Co ×1; neighbours 4 N at 1.94–2.08 Å
Co ×1; neighbours 5 N at 1.88–2.15 Å, 2 Co at 2.54 Å
Co ×1; neighbours 4 N at 1.89–2.03 Å, 2 Co at 2.55 Å
Co ×1; neighbours 5 N at 1.86–2.29 Å, 2 Co at 2.52–2.54 Å
Co ×1; neighbours 5 N at 1.85–2.44 Å, 2 Co at 2.50–2.59 Å
Co ×1; neighbours 3 N at 1.88–1.90 Å, 3 Co at 2.40–2.55 Å
Co ×1; neighbours 4 N at 1.93–2.08 Å, 3 Co at 2.49–2.56 Å
Co ×1; neighbours 3 N at 1.84–1.90 Å, 3 Co at 2.42–2.44 Å
Co ×1; neighbours 3 N at 1.86–1.88 Å, 3 Co at 2.42–2.50 Å
Co ×1; neighbours 5 N at 1.88–2.22 Å, 3 Co at 2.46–2.59 Å
Co ×1; neighbours 5 N at 1.90–2.12 Å, 3 Co at 2.42–2.52 Å
Co ×1; neighbours 5 N at 1.92–2.07 Å, 4 Co at 2.52–2.56 Å
Co ×1; neighbours 5 N at 1.86–2.15 Å, 3 Co at 2.54–2.56 Å
Co ×1; neighbours 3 N at 1.86–1.90 Å, 2 Co at 2.49–2.51 Å
Co ×1; neighbours 3 N at 1.84–1.91 Å, 3 Co at 2.40–2.59 Å
Co ×1; neighbours 3 N at 1.85–1.90 Å, 2 Co at 2.42–2.58 Å
Co ×1; neighbours 3 N at 1.85–1.92 Å, 1 Co at 2.42 Å
Co ×1; neighbours 4 N at 1.90–2.04 Å, 1 Co at 2.58 Å
Co ×1; neighbours 4 N at 1.87–2.08 Å, 1 Co at 2.55 Å
Co ×1; neighbours 4 N at 1.89–2.11 Å, 2 Co at 2.51–2.54 Å
Co ×1; neighbours 4 N at 1.90–2.07 Å, 3 Co at 2.50–2.59 Å
C ×1; neighbours 2 N at 1.22 Å
C ×1; neighbours 2 N at 1.23 Å
C ×1; neighbours 2 N at 1.22 Å
C ×1; neighbours 2 N at 1.22 Å
N ×1; neighbours 5 Co at 1.86–2.15 Å
N ×1; neighbours 6 Co at 1.90–2.08 Å
N ×1; neighbours 6 Co at 1.90–2.29 Å
N ×1; neighbours 6 Co at 1.88–2.44 Å
N ×1; neighbours 6 Co at 1.84–2.12 Å
N ×1; neighbours 6 Co at 1.85–2.22 Å
N ×1; neighbours 6 Co at 1.85–2.15 Å
N ×1; neighbours 6 Co at 1.85–2.07 Å
N ×1; neighbours 5 Co at 1.84–1.90 Å
N ×1; neighbours 5 Co at 1.86–1.92 Å
N ×1; neighbours 5 Co at 1.88–1.91 Å
N ×1; neighbours 5 Co at 1.87–2.00 Å
N ×1; neighbours 1 C at 1.22 Å, 3 Co at 2.06–2.08 Å
N ×1; neighbours 1 C at 1.23 Å, 3 Co at 2.03–2.04 Å
N ×1; neighbours 1 C at 1.23 Å, 3 Co at 2.01–2.11 Å
N ×1; neighbours 1 C at 1.22 Å, 3 Co at 2.06–2.09 Å
N ×1; neighbours 1 C at 1.23 Å, 3 Co at 2.04–2.11 Å
N ×1; neighbours 1 C at 1.23 Å, 3 Co at 2.04–2.12 Å
N ×1; neighbours 1 C at 1.22 Å, 2 Co at 1.97–2.08 Å
N ×1; neighbours 1 C at 1.23 Å, 3 Co at 2.04–2.06 Å
Volume 217.0 Å³ per formula unit, formation energy 756 kJ/mol